Crystal structures (calculated, ±0.05 eV per atom)

TmRe2Fe10
Space group Immm (No. 71), 26 atoms in the conventional cell
Cell: a = 4.720 Å, b = 8.402 Å, c = 8.611 Å
Tm ×2 at 0.5000 0.5000 0.5000
Fe ×4 at 0.0000 0.7111 0.5000
Fe ×4 at 0.5000 0.0000 0.2298
Fe ×8 at 0.2500 0.2500 0.7500
Fe ×4 at 0.5000 0.1429 0.5000
Re ×4 at 0.0000 0.0000 0.6406
Volume 170.7 Å³ per formula unit, formation energy 0.16 eV per formula unit

---

YReFe11
Space group Imm2 (No. 44), 26 atoms in the conventional cell
Cell: a = 4.713 Å, b = 8.418 Å, c = 8.545 Å
Y ×2 at 0.5000 0.0000 0.5043
Fe ×2 at 0.0000 0.0000 0.7297
Fe ×2 at 0.0000 0.0000 0.2699
Fe ×4 at 0.5000 0.7205 0.9989
Fe ×8 at 0.2505 0.7498 0.7506
Fe ×2 at 0.5000 0.0000 0.8598
Fe ×4 at 0.0000 0.1417 0.9987
Re ×2 at 0.5000 0.0000 0.1383
Volume 169.5 Å³ per formula unit, formation energy 0.35 eV per formula unit

---

YRe2Fe10
Space group Immm (No. 71), 26 atoms in the conventional cell
Cell: a = 4.722 Å, b = 8.436 Å, c = 8.638 Å
Y ×2 at 0.5000 0.0000 0.0000
Fe ×4 at 0.5000 0.7147 0.5000
Fe ×4 at 0.0000 0.0000 0.7693
Fe ×8 at 0.2500 0.2500 0.2500
Fe ×4 at 0.0000 0.1420 0.5000
Re ×4 at 0.5000 0.0000 0.3597
Volume 172.1 Å³ per formula unit, formation energy 0.20 eV per formula unit

---

ZrReFe
Space group Amm2 (No. 38), 24 atoms in the conventional cell
Cell: a = 8.361 Å, b = 5.130 Å, c = 8.943 Å
Zr ×4 at 0.1829 0.5000 0.1673
Zr ×4 at 0.3091 0.0000 0.3342
Fe ×4 at 0.2410 0.5000 0.4995
Fe ×4 at 0.0000 0.2476 0.4150
Re ×2 at 0.0000 0.0000 0.1689
Re ×4 at 0.5000 0.2518 0.0839
Re ×2 at 0.5000 0.5000 0.3314
Volume 47.9 Å³ per formula unit, formation energy -0.84 eV per formula unit

---

FeRh
Space group R-3m (No. 166), 6 atoms in the conventional cell
Cell: a = 2.675 Å, c = 12.652 Å
Fe ×3 at 0.6667 0.3333 0.3333
Rh ×3 at 0.0000 0.0000 0.5000
Volume 26.1 Å³ per formula unit, formation energy -0.03 eV per formula unit

---

FeRh
Space group Pm-3m (No. 221), 2 atoms in the conventional cell
Cell: a = 2.980 Å
Fe ×1 at 0.5000 0.5000 0.5000
Rh ×1 at 0.0000 0.0000 0.0000
Volume 26.5 Å³ per formula unit, formation energy -0.24 eV per formula unit

---

FeRh2S4
Space group Fd-3m (No. 227), 56 atoms in the conventional cell, origin choice 2
Cell: a = 9.879 Å
Fe ×8 at 0.3750 0.8750 0.8750
Rh ×16 at 0.0000 0.2500 0.2500
S ×32 at 0.2382 0.7382 0.7382
Volume 120.5 Å³ per formula unit, formation energy -3.87 eV per formula unit

---

Ti2FeRh
Space group P4/mmm (No. 123), 4 atoms in the conventional cell
Cell: a = 4.273 Å, c = 3.066 Å
Ti ×2 at 0.5000 0.0000 0.5000
Fe ×1 at 0.5000 0.5000 0.0000
Rh ×1 at 0.0000 0.0000 0.0000
Volume 56.0 Å³ per formula unit, formation energy -2.11 eV per formula unit